# Crystal structures (computed, machine-learned potential, ±0.03 eV/atom)

### MgFe4P4O16
Space group P1 (No. 1), 25 atoms in the conventional cell
Cell: a = 5.175 Å, b = 7.406 Å, c = 8.565 Å, α = 78.58 °, β = 81.51 °, γ = 76.00 °
Mg ×1 at 0.4894 0.6294 0.2177; neighbours 5 O at 1.91–2.14 Å
Fe ×1 at 0.2652 0.7440 0.5830; neighbours 4 O at 1.93–2.10 Å
Fe ×1 at 0.1850 0.8041 0.9289; neighbours 6 O at 2.05–2.23 Å
Fe ×1 at 0.8745 0.1999 0.0309; neighbours 5 O at 1.90–2.02 Å
Fe ×1 at 0.5430 0.1873 0.4970; neighbours 5 O at 1.88–2.03 Å
P ×1 at 0.9073 0.8344 0.3083; neighbours 4 O at 1.50–1.56 Å
P ×1 at 0.7298 0.6555 0.8544; neighbours 4 O at 1.52–1.54 Å
P ×1 at 0.2958 0.3414 0.1547; neighbours 4 O at 1.52–1.57 Å
P ×1 at 0.0735 0.1840 0.6618; neighbours 4 O at 1.51–1.57 Å
O ×1 at 0.7739 0.9883 0.4062; neighbours 1 P at 1.52 Å, 1 Fe at 1.88 Å
O ×1 at 0.9546 0.7524 0.7676; neighbours 1 P at 1.54 Å, 2 Fe at 2.08–2.10 Å
O ×1 at 0.9690 0.9241 0.1303; neighbours 1 P at 1.56 Å, 2 Fe at 2.02–2.14 Å
O ×1 at 0.5939 0.7553 0.9968; neighbours 1 P at 1.54 Å, 1 Mg at 2.00 Å, 1 Fe at 2.20 Å
O ×1 at 0.7436 0.6879 0.3287; neighbours 1 P at 1.50 Å, 1 Mg at 1.91 Å
O ×1 at 0.1861 0.7415 0.3680; neighbours 1 P at 1.55 Å, 1 Fe at 1.95 Å, 1 Mg at 2.00 Å
O ×1 at 0.5028 0.6843 0.7491; neighbours 1 P at 1.53 Å, 2 Fe at 1.93–2.23 Å
O ×1 at 0.8435 0.4474 0.9088; neighbours 1 P at 1.52 Å, 1 Fe at 1.90 Å
O ×1 at 0.2408 0.5482 0.0782; neighbours 1 P at 1.52 Å, 1 Fe at 2.05 Å, 1 Mg at 2.14 Å
O ×1 at 0.4365 0.3517 0.3024; neighbours 1 P at 1.57 Å, 1 Fe at 1.93 Å, 1 Mg at 2.11 Å
O ×1 at 0.7938 0.2443 0.6104; neighbours 1 P at 1.51 Å, 1 Fe at 1.90 Å
O ×1 at 0.2330 0.3381 0.6249; neighbours 1 P at 1.52 Å, 1 Fe at 2.03 Å
O ×1 at 0.5007 0.2105 0.0559; neighbours 1 P at 1.53 Å, 1 Fe at 1.90 Å
O ×1 at 0.0611 0.0918 0.8422; neighbours 1 P at 1.56 Å, 2 Fe at 1.97–2.09 Å
O ×1 at 0.0423 0.2649 0.1961; neighbours 1 P at 1.52 Å, 1 Fe at 1.96 Å
O ×1 at 0.2609 0.0311 0.5692; neighbours 1 P at 1.57 Å, 2 Fe at 2.03–2.10 Å
Volume 310.5 Å³ per formula unit, formation energy -2.270 eV/atom

### LiCu2P5O15
Space group Pc (No. 7), 46 atoms in the conventional cell
Cell: a = 5.401 Å, b = 8.700 Å, c = 13.095 Å, β = 111.26 °
Li ×2 at 0.1236 0.0030 0.5528; neighbours 4 O at 1.81–1.95 Å
Cu ×2 at 0.1654 0.3024 0.9366; neighbours 4 O at 1.89–2.01 Å
Cu ×2 at 0.8825 0.2902 0.5523; neighbours 5 O at 1.96–2.09 Å
P ×2 at 0.2717 0.8158 0.9126; neighbours 4 O at 1.47–1.61 Å
P ×2 at 0.4679 0.5304 0.8510; neighbours 4 O at 1.48–1.59 Å
P ×2 at 0.0008 0.0593 0.7537; neighbours 4 O at 1.48–1.59 Å
P ×2 at 0.5751 0.5354 0.6384; neighbours 4 O at 1.48–1.58 Å
P ×2 at 0.6718 0.8497 0.5912; neighbours 4 O at 1.46–1.60 Å
O ×2 at 0.0445 0.8225 0.9525; neighbours 1 P at 1.50 Å, 1 Li at 1.95 Å, 1 Cu at 2.07 Å
O ×2 at 0.5390 0.8434 0.9935; neighbours 1 P at 1.47 Å, 1 Cu at 2.09 Å
O ×2 at 0.7291 0.5498 0.9426; neighbours 1 P at 1.49 Å, 1 Cu at 1.96 Å
O ×2 at 0.2561 0.6572 0.8514; neighbours 2 P at 1.58 Å
O ×2 at 0.9467 0.1588 0.8351; neighbours 1 P at 1.48 Å, 1 Cu at 1.89 Å
O ×2 at 0.3329 0.3793 0.8371; neighbours 1 P at 1.48 Å, 1 Cu at 1.95 Å
O ×2 at 0.2213 0.9344 0.8128; neighbours 2 P at 1.59–1.61 Å
O ×2 at 0.5016 0.5746 0.7409; neighbours 2 P at 1.57 Å
O ×2 at 0.7452 0.9551 0.6983; neighbours 2 P at 1.59 Å
O ×2 at 0.7472 0.3977 0.6562; neighbours 1 P at 1.48 Å, 1 Cu at 2.00 Å
O ×2 at 0.0790 0.1325 0.6661; neighbours 1 P at 1.50 Å, 1 Li at 1.95 Å, 1 Cu at 2.02 Å
O ×2 at 0.7507 0.6809 0.6399; neighbours 2 P at 1.58–1.60 Å
O ×2 at 0.3188 0.5371 0.5411; neighbours 1 P at 1.50 Å, 1 Cu at 1.92 Å
O ×2 at 0.3746 0.8584 0.5426; neighbours 1 P at 1.50 Å, 1 Li at 1.89 Å, 1 Cu at 2.01 Å
O ×2 at 0.8389 0.8774 0.5267; neighbours 1 P at 1.46 Å, 1 Li at 1.81 Å
Volume 286.7 Å³ per formula unit, formation energy -2.167 eV/atom

### BiTiNbO6
Space group P1 (No. 1), 18 atoms in the conventional cell
Cell: a = 5.247 Å, b = 6.909 Å, c = 7.534 Å, α = 67.94 °, β = 70.18 °, γ = 81.77 °
Ti ×1 at 0.2867 0.8773 0.4794; neighbours 6 O at 1.82–2.13 Å
Ti ×1 at 0.8017 0.8891 0.9621; neighbours 6 O at 1.81–2.20 Å
Nb ×1 at 0.7116 0.1222 0.5239; neighbours 6 O at 1.84–2.18 Å
Nb ×1 at 0.2069 0.1087 0.0406; neighbours 6 O at 1.84–2.20 Å
Bi ×1 at 0.7401 0.5141 0.7433; neighbours 6 O at 2.16–2.70 Å
Bi ×1 at 0.2825 0.5211 0.2388; neighbours 7 O at 2.21–2.77 Å
O ×1 at 0.1548 0.6175 0.5657; neighbours 1 Ti at 1.82 Å, 2 Bi at 2.19–2.64 Å
O ×1 at 0.8417 0.3874 0.4267; neighbours 1 Nb at 1.84 Å, 2 Bi at 2.37–2.70 Å
O ×1 at 0.0120 0.0338 0.3274; neighbours 2 Nb at 1.95–1.97 Å, 1 Ti at 2.07 Å
O ×1 at 0.9866 0.9531 0.6807; neighbours 2 Ti at 1.91–1.95 Å, 1 Nb at 2.12 Å
O ×1 at 0.2862 0.3705 0.0252; neighbours 1 Nb at 1.87 Å, 2 Bi at 2.21–2.61 Å
O ×1 at 0.6941 0.6333 0.9801; neighbours 1 Ti at 1.87 Å, 2 Bi at 2.16–2.36 Å
O ×1 at 0.5643 0.8144 0.5931; neighbours 1 Ti at 1.85 Å, 1 Nb at 2.18 Å, 1 Bi at 2.20 Å
O ×1 at 0.4335 0.1779 0.4075; neighbours 1 Nb at 1.87 Å, 1 Ti at 2.13 Å, 1 Bi at 2.40 Å
O ×1 at 0.4758 0.8963 0.1904; neighbours 2 Ti at 1.98–2.02 Å, 1 Nb at 2.16 Å, 1 Bi at 2.77 Å
O ×1 at 0.5226 0.0994 0.8091; neighbours 2 Nb at 1.97–1.99 Å, 1 Ti at 2.20 Å
O ×1 at 0.9217 0.1776 0.9361; neighbours 1 Nb at 1.84 Å, 1 Ti at 2.10 Å, 1 Bi at 2.49 Å
O ×1 at 0.0773 0.8065 0.0699; neighbours 1 Ti at 1.81 Å, 1 Nb at 2.20 Å, 1 Bi at 2.26 Å
Volume 119.0 Å³ per formula unit, formation energy -2.560 eV/atom

* * *

# Crystal structures (±5 kJ/mol per atom)

### Ni3FeMo6N2
Space group P2_1 (No. 4), 24 atoms in the conventional cell
Cell: a = 6.631 Å, b = 6.628 Å, c = 6.634 Å, β = 90.05 °
Fe ×2 at 0.3212 0.3202 0.5703
Ni ×2 at 0.8174 0.1818 0.9324
Ni ×2 at 0.9350 0.9339 0.1842
Ni ×2 at 0.4332 0.5656 0.3165
Mo ×2 at 0.4506 0.3752 0.9531
Mo ×2 at 0.9560 0.1280 0.5506
Mo ×2 at 0.8745 0.7984 0.7992
Mo ×2 at 0.3727 0.7002 0.7046
Mo ×2 at 0.2988 0.9522 0.3760
Mo ×2 at 0.2004 0.0468 0.8771
N ×2 at 0.6245 0.6236 0.8751
N ×2 at 0.1249 0.8742 0.6259
Volume 145.8 Å³ per formula unit, formation energy -267 kJ/mol

### Li2MnVH2P2O10
Space group P-1 (No. 2), 54 atoms in the conventional cell
Cell: a = 5.356 Å, b = 7.188 Å, c = 13.925 Å, α = 92.68 °, β = 93.89 °, γ = 105.88 °
Li ×2 at 0.8608 0.4140 0.2506
Li ×2 at 0.8086 0.2385 0.4171
Li ×2 at 0.5277 0.1038 0.9157
Mn ×1 at 0.0000 0.5000 0.0000
Mn ×2 at 0.6647 0.6717 0.6663
V ×1 at 0.0000 0.0000 0.0000
V ×2 at 0.6682 0.1731 0.6660
P ×2 at 0.8079 0.6707 0.4420
P ×2 at 0.8563 0.9846 0.2269
P ×2 at 0.4782 0.3333 0.1101
H ×2 at 0.9539 0.2391 0.8796
H ×2 at 0.7142 0.4537 0.7864
H ×2 at 0.3833 0.1093 0.4535
O ×2 at 0.8725 0.0458 0.1224
O ×2 at 0.9345 0.1644 0.2964
O ×2 at 0.9697 0.1499 0.7550
O ×2 at 0.9019 0.2182 0.5606
O ×2 at 0.9068 0.2350 0.9463
O ×2 at 0.7717 0.4256 0.1039
O ×2 at 0.7347 0.4903 0.3727
O ×2 at 0.7889 0.6109 0.5465
O ×2 at 0.7639 0.4567 0.7197
O ×2 at 0.3778 0.1485 0.0407
O ×2 at 0.4628 0.2687 0.2142
O ×2 at 0.4316 0.1115 0.3870
O ×2 at 0.6782 0.5236 0.9069
O ×2 at 0.6330 0.8038 0.4222
O ×2 at 0.4341 0.1249 0.7709
Volume 171.1 Å³ per formula unit, formation energy -4055 kJ/mol

### SrSmV4O12
Space group P1 (No. 1), 18 atoms in the conventional cell
Cell: a = 5.996 Å, b = 6.092 Å, c = 6.759 Å, α = 89.13 °, β = 89.10 °, γ = 74.03 °
Sr ×1 at 0.9746 0.9575 0.4728
Sm ×1 at 0.4629 0.4694 0.9556
V ×1 at 0.9708 0.4392 0.2485
V ×1 at 0.9593 0.4556 0.7507
V ×1 at 0.5073 0.9320 0.2502
V ×1 at 0.4444 0.9726 0.7630
O ×1 at 0.2475 0.8271 0.7672
O ×1 at 0.3528 0.7421 0.2330
O ×1 at 0.7436 0.3352 0.2246
O ×1 at 0.8237 0.2527 0.7594
O ×1 at 0.7832 0.7820 0.2094
O ×1 at 0.7010 0.6913 0.8142
O ×1 at 0.1869 0.2049 0.3029
O ×1 at 0.2647 0.2921 0.7205
O ×1 at 0.9625 0.5608 0.5014
O ×1 at 0.0741 0.5015 0.0111
O ×1 at 0.5550 0.9930 0.5015
O ×1 at 0.4857 0.0910 0.0141
Volume 237.3 Å³ per formula unit, formation energy -4685 kJ/mol